## Crystal structure (computed, ±0.03 eV per atom)

V2O5
Space group P1 (No. 1), 105 atoms in the conventional cell
Cell: a = 11.024 Å, b = 11.849 Å, c = 11.966 Å, α = 100.14 °, β = 94.84 °, γ = 91.79 °
V: neighbours 4 to 6 O at 1.57–2.70 Å, 0 to 1 V at 2.71–2.78 Å
O: neighbours 1 to 3 V at 1.57–2.70 Å
Volume 102.1 Å³ per formula unit, formation energy -15.45 eV per formula unit